Relaxed crystal structures (computed, ±1.5 kcal/mol per atom)

UNi2As2
Space group P4/nmm (No. 129), 10 atoms in the conventional cell, origin choice 2
Cell: a = 4.160 Å, c = 9.168 Å
U ×2 at 0.7500 0.7500 0.2480
Ni ×2 at 0.7500 0.2500 0.0000
Ni ×2 at 0.7500 0.7500 0.6174
As ×2 at 0.7500 0.2500 0.5000
As ×2 at 0.7500 0.7500 0.8690
Volume 79.3 Å³ per formula unit, formation energy −85 kcal/mol

---

VNiAs
Space group Pnma (No. 62), 12 atoms in the conventional cell
Cell: a = 6.067 Å, b = 3.617 Å, c = 7.083 Å
V ×4 at 0.0274 0.7500 0.8362
Ni ×4 at 0.1462 0.7500 0.4364
As ×4 at 0.2679 0.7500 0.1288
Volume 38.9 Å³ per formula unit, formation energy −36 kcal/mol

---

YNiAs
Space group P-6m2 (No. 187), 3 atoms in the conventional cell
Cell: a = 4.017 Å, c = 3.867 Å
Y ×1 at 0.0000 0.0000 0.5000
Ni ×1 at 0.6667 0.3333 0.0000
As ×1 at 0.3333 0.6667 0.0000
Volume 54.0 Å³ per formula unit, formation energy −83 kcal/mol

---

Y5Zr3Ni16As12
Space group P-62m (No. 189), 36 atoms in the conventional cell
Cell: a = 12.709 Å, c = 3.881 Å
Y ×3 at 0.1842 0.1842 0.5000
Y ×2 at 0.3333 0.6667 0.0000
Zr ×3 at 0.5648 0.5648 0.0000
Ni ×3 at 0.7229 0.7229 0.5000
Ni ×6 at 0.1837 0.3758 0.0000
Ni ×6 at 0.3623 0.4835 0.5000
Ni ×1 at 0.0000 0.0000 0.0000
As ×3 at 0.8223 0.8223 0.0000
As ×6 at 0.1724 0.4797 0.5000
As ×3 at 0.3570 0.3570 0.0000
Volume 542.9 Å³ per formula unit, formation energy −802 kcal/mol

---

YbNiAs
Space group P6_3/mmc (No. 194), 12 atoms in the conventional cell
Cell: a = 4.020 Å, c = 15.187 Å
Yb ×2 at 0.0000 0.0000 0.7500
Yb ×2 at 0.0000 0.0000 0.5000
Ni ×4 at 0.6667 0.3333 0.6316
As ×4 at 0.6667 0.3333 0.1219
Volume 53.1 Å³ per formula unit, formation energy −67 kcal/mol

---

Yb5Zr3Ni16As12
Space group P-62m (No. 189), 36 atoms in the conventional cell
Cell: a = 12.720 Å, c = 3.872 Å
Yb ×3 at 0.0000 0.1836 0.5000
Yb ×2 at 0.6667 0.3333 0.0000
Zr ×3 at 0.0000 0.5632 0.0000
Ni ×3 at 0.0000 0.7223 0.5000
Ni ×6 at 0.8068 0.1826 0.0000
Ni ×6 at 0.8799 0.3617 0.5000
Ni ×1 at 0.0000 0.0000 0.0000
As ×3 at 0.0000 0.8227 0.0000
As ×6 at 0.6922 0.1726 0.5000
As ×3 at 0.0000 0.3545 0.0000
Volume 542.5 Å³ per formula unit, formation energy −723 kcal/mol